# Crystal structure (calculated, ±0.03 eV per atom)

NdEu2SbO6
Space group Pn-3 (No. 201), 40 atoms in the conventional cell, origin choice 2
Cell: a = 8.361 Å
Nd ×4 at 0.5000 0.5000 0.5000; neighbours 6 O at 2.29 Å
Eu ×2 at 0.2500 0.2500 0.2500; neighbours 12 O at 2.95 Å
Eu ×6 at 0.7500 0.7500 0.2500; neighbours 8 O at 2.54–3.03 Å
Sb ×4 at 0.0000 0.0000 0.0000; neighbours 6 O at 1.98 Å
O ×24 at 0.9672 0.0391 0.2309; neighbours 1 Sb at 1.98 Å, 1 Nd at 2.29 Å, 3 Eu at 2.54–3.03 Å
Volume 146.1 Å³ per formula unit, formation energy -29.13 eV per formula unit
Same arrangement of atoms: Sr2NdSbO6, Sr2LaSbO6, Sr2CeZrO6, Eu2BiNbO6